Polymorphs of LiNi2P3O12 (computed, ±12 kJ/mol)

1) C2/c, 188.4 Å³ per formula unit, relative energy 82.4 kJ/mol; a = 11.431 Å, b = 11.866 Å, c = 5.985 Å, β = 111.8 °
   Li: 6 O at 1.97–2.24 Å
   Ni: 6 O at 1.82–1.96 Å
   P: 4 O at 1.46–1.61 Å
   O: 1 P at 1.46–1.61 Å, 0 to 2 Ni at 1.82–1.96 Å, 0 to 2 Li at 1.97–2.24 Å

2) P2_1/c, 182.4 Å³ per formula unit, relative energy 2.4 kJ/mol; a = 7.885 Å, b = 8.293 Å, c = 13.546 Å, β = 124.5 °
   Li: 5 O at 1.95–2.11 Å
   Ni: 6 O at 1.80–1.95 Å
   P: 4 O at 1.51–1.56 Å
   O: 1 P at 1.51–1.56 Å, 1 Ni at 1.80–1.95 Å, 0 to 1 Li at 1.95–2.11 Å

3) P-1, 177.2 Å³ per formula unit, relative energy 21.1 kJ/mol; a = 4.569 Å, b = 4.624 Å, c = 18.240 Å, α = 90.4 °, β = 92.6 °, γ = 112.9 °
   Li: 6 O at 2.04–2.22 Å
   Ni: 6 O at 1.83–2.12 Å
   P: 4 O at 1.49–1.58 Å
   O: 1 P at 1.49–1.58 Å, 0 to 1 Li at 2.04–2.22 Å, 0 to 2 Ni at 1.83–2.12 Å

4) P-1, 190.1 Å³ per formula unit, relative energy 0.0 kJ/mol; a = 7.876 Å, b = 7.919 Å, c = 8.333 Å, α = 90.4 °, β = 117.8 °, γ = 119.7 °
   Li: 5 O at 1.90–2.16 Å
   Ni: 6 O at 1.82–1.89 Å
   P: 4 O at 1.51–1.57 Å
   O: 1 P at 1.51–1.57 Å, 1 Ni at 1.82–1.89 Å, 0 to 1 Li at 1.90–2.16 Å

5) Cc, 213.7 Å³ per formula unit, relative energy 143.0 kJ/mol; a = 13.934 Å, b = 12.880 Å, c = 9.560 Å, β = 94.8 °
   Li: 3 to 6 O at 1.86–2.34 Å
   Ni: 6 O at 1.84–2.08 Å
   P: 4 O at 1.47–1.66 Å
   O: 1 P at 1.47–1.66 Å, 0 to 2 Ni at 1.84–2.08 Å, 0 to 2 Li at 1.86–2.34 Å